Lowest-energy products of mixtures of solids, 0 K (calculated)

Zr3N4 + Pr -> PrN + 3 ZrN   -2.62 ± 0.7 eV
USe3 + Hg -> HgSe + USe2   -0.22 ± 0.19 eV
PtI2 + 2 Na -> Pt + 2 NaI   -5.66 ± 0.1 eV
5 B2O3 + 10 Eu -> EuB6 + 3 EuO + 2 Eu3B2O6   -24.98 ± 0.7 eV
Ta2O5 + Re2O7: no products of lower energy found
Sm2S3 + Yb2S3: no products of lower energy found
MgO + BaO: no products of lower energy found
GeI2 + LaI3: no products of lower energy found
GaCl3 + PCl3: no products of lower energy found
ErCl3 + Cr: no products of lower energy found


AsCl5 + TaCl5: no products of lower energy found
Sc2Te3 + 3 Ba -> 2 Sc + 3 BaTe   -5.45 ± 0.3 eV
CoF3 + Nd -> Co + NdF3   -9.45 ± 0.1 eV
Na2S + Nd2S3 -> 2 NaNdS2   -0.77 ± 0.18 eV


WCl6 + 6 Rb → W + 6 RbCl   -479 ± 6 kcal/mol
Yb2Se3 + 3 Sr → 2 Yb + 3 SrSe   -115 ± 7 kcal/mol
Co2S3 + IrS2: no products of lower energy found


TmBr3 + FeBr3: no products of lower energy found
3 VF5 + 2 Ir = 2 IrF3 + 3 VF3   -230 ± 40 kJ/mol
6 HF + 2 Lu = 3 H2 + 2 LuF3   -1472 ± 70 kJ/mol
AuF3 + GeF4: no products of lower energy found
3 TmBr3 + La = LaBr3 + 3 TmBr2   -348 ± 20 kJ/mol
ScI3 + 3 Na = Sc + 3 NaI   -368 ± 13 kJ/mol


Gd2O3 + 2 Ho ⟶ 2 Gd + Ho2O3   -0.51 ± 0.14 eV
RhF3 + 3 RbF ⟶ Rb3RhF6   -1.47 ± 0.07 eV
2 BI3 + 3 Sr ⟶ 2 B + 3 SrI2   -16.83 ± 0.2 eV


B2O3 + Sb2O5: no products of lower energy found

WS2 + Tl: no products of lower energy found

CdI2 + CrI3: no products of lower energy found

As2Se3 + 6 Li → 2 As + 3 Li2Se
Formation energies (eV): As2Se3 -0.70; Li 0.00; As 0.00; Li2Se -4.36.
ΔE = 2×(0.00) + 3×(-4.36) − 1×(-0.70) − 6×(0.00) = -12.38 ± 0.4 eV

OsS2 + MoS2: no products of lower energy found

3 PBr5 + 5 Sm → 3 P + 5 SmBr3
Formation energies (eV): PBr5 -1.983; Sm 0.000; P 0.000; SmBr3 -8.588.
ΔE = 3×(0.000) + 5×(-8.588) − 3×(-1.983) − 5×(0.000) ≈ -36.99 ± 0.5 eV

3 NiTe + Rb2Te → Ni3Te2 + 2 RbTe
Formation energies (eV): NiTe -0.57; Rb2Te -3.52; Ni3Te2 -1.33; RbTe -2.02.
ΔE = 1×(-1.33) + 2×(-2.02) − 3×(-0.57) − 1×(-3.52) = -0.14 ± 0.3 eV

Co2S3 + 2 Ac → 2 Co + Ac2S3
Formation energies (eV): Co2S3 -2.587; Ac 0.000; Co 0.000; Ac2S3 -12.433.
ΔE = 2×(0.000) + 1×(-12.433) − 1×(-2.587) − 2×(0.000) ≈ -9.85 ± 0.6 eV